Crystal structures (calculated, ±5 kJ/mol per atom)

### Cs2LiPrI6
Space group Fm-3m (No. 225), 40 atoms in the conventional cell
Cell: a = 11.939 Å
Cs ×8 at 0.7500 0.7500 0.7500; neighbours 12 I at 4.22 Å
Li ×4 at 0.5000 0.0000 0.0000; neighbours 6 I at 2.91 Å
Pr ×4 at 0.0000 0.5000 0.5000; neighbours 6 I at 3.06 Å
I ×24 at 0.2566 0.0000 0.0000; neighbours 1 Li at 2.91 Å, 1 Pr at 3.06 Å, 4 Cs at 4.22 Å
Volume 425.4 Å³ per formula unit, formation energy -1615 kJ/mol

### SrSi2
Space group P4_132 (No. 213), 12 atoms in the conventional cell
Cell: a = 6.504 Å
Sr ×4 at 0.8750 0.1250 0.6250; neighbours 14 Si at 3.24–3.81 Å, 6 Sr at 3.98 Å
Si ×8 at 0.6728 0.6728 0.6728; neighbours 3 Si at 2.38 Å, 7 Sr at 3.24–3.81 Å
Volume 68.8 Å³ per formula unit, formation energy -112 kJ/mol

### LaCu5In
Space group Pnnm (No. 58), 56 atoms in the conventional cell
Cell: a = 10.603 Å, b = 16.752 Å, c = 5.065 Å
La ×2 at 0.0000 0.5000 0.0000; neighbours 18 Cu at 2.94–3.29 Å, 2 In at 3.36 Å, 6 La at 5.07–5.11 Å
La ×2 at 0.0000 0.0000 0.0000; neighbours 12 Cu at 3.05–3.35 Å, 6 In at 3.37–3.39 Å, 6 La at 4.98–5.07 Å
La ×4 at 0.3841 0.7452 0.0000; neighbours 15 Cu at 2.94–3.38 Å, 4 In at 3.32–3.41 Å, 6 La at 4.98–5.11 Å
In ×4 at 0.3054 0.5531 0.0000; neighbours 10 Cu at 2.67–3.06 Å, 4 La at 3.32–3.39 Å
In ×4 at 0.0834 0.8061 0.0000; neighbours 10 Cu at 2.67–3.04 Å, 4 La at 3.35–3.41 Å
Cu ×4 at 0.3096 0.0354 0.0000; neighbours 7 Cu at 2.51–2.59 Å, 2 In at 2.83 Å, 3 La at 3.29–3.34 Å
Cu ×4 at 0.1603 0.1532 0.0000; neighbours 5 Cu at 2.53–3.11 Å, 3 In at 2.67–3.06 Å, 3 La at 3.00–3.08 Å
Cu ×4 at 0.0719 0.3301 0.0000; neighbours 8 Cu at 2.52–3.11 Å, 1 In at 2.81 Å, 3 La at 2.94 Å
Cu ×4 at 0.4519 0.4035 0.0000; neighbours 3 Cu at 2.53–2.56 Å, 4 In at 2.67–3.04 Å, 3 La at 3.04 Å
Cu ×8 at 0.2547 0.9086 0.7498; neighbours 7 Cu at 2.51–2.59 Å, 2 In at 2.80 Å, 3 La at 3.27–3.35 Å
Cu ×8 at 0.1335 0.6596 0.7505; neighbours 7 Cu at 2.51–2.57 Å, 2 In at 2.81–2.85 Å, 3 La at 3.27–3.34 Å
Cu ×4 at 0.3009 0.2841 0.0000; neighbours 7 Cu at 2.51–2.65 Å, 2 In at 2.84 Å, 3 La at 3.27–3.38 Å
Cu ×4 at 0.4594 0.9151 0.0000; neighbours 9 Cu at 2.52–2.97 Å, 3 La at 2.94–2.96 Å
Volume 112.5 Å³ per formula unit, formation energy -173 kJ/mol

### NaAuI4O12
Space group P2_1/c (No. 14), 36 atoms in the conventional cell
Cell: a = 10.991 Å, b = 4.335 Å, c = 12.375 Å, β = 116.53 °
Na ×2 at 0.0000 0.0000 0.0000; neighbours 6 O at 2.36–2.39 Å
Au ×2 at 0.5000 0.0000 0.5000; neighbours 4 O at 1.99 Å
I ×4 at 0.8405 0.5425 0.1789; neighbours 3 O at 1.79–1.90 Å
I ×4 at 0.6766 0.9842 0.3465; neighbours 4 O at 1.78–2.39 Å
O ×4 at 0.6761 0.7270 0.0666; neighbours 1 I at 1.90 Å, 1 Au at 1.99 Å
O ×4 at 0.8502 0.7294 0.3132; neighbours 2 I at 1.81–2.39 Å, 1 Na at 2.38 Å
O ×4 at 0.9437 0.8250 0.1527; neighbours 1 I at 1.79 Å, 1 Na at 2.36 Å
O ×4 at 0.6565 0.2409 0.2274; neighbours 1 I at 1.78 Å
O ×4 at 0.8232 0.1407 0.4718; neighbours 1 I at 1.80 Å, 1 Na at 2.39 Å
O ×4 at 0.5477 0.2063 0.3801; neighbours 1 I at 1.91 Å, 1 Au at 1.99 Å
Volume 263.8 Å³ per formula unit, formation energy -800 kJ/mol

### MoC
Space group Fm-3m (No. 225), 8 atoms in the conventional cell
Cell: a = 4.348 Å
Mo ×4 at 0.0000 0.5000 0.5000; neighbours 6 C at 2.17 Å, 12 Mo at 3.07 Å
C ×4 at 0.5000 0.0000 0.0000; neighbours 6 Mo at 2.17 Å
Volume 20.5 Å³ per formula unit, formation energy 26 kJ/mol

### Er20Si12C
Space group P2/m (No. 10), 33 atoms in the conventional cell
Cell: a = 6.240 Å, b = 14.354 Å, c = 8.293 Å, β = 90.03 °
Er ×2 at 0.0000 0.3367 0.0000; neighbours 6 Si at 2.98–3.00 Å, 9 Er at 3.12–4.69 Å
Er ×2 at 0.0000 0.8294 0.5000; neighbours 6 Si at 2.95–2.98 Å, 8 Er at 3.12–3.58 Å
Er ×2 at 0.5000 0.1617 0.5000; neighbours 6 Si at 2.96–3.03 Å, 9 Er at 3.12–4.64 Å
Er ×2 at 0.5000 0.6711 0.0000; neighbours 6 Si at 2.95–3.01 Å, 8 Er at 3.12–3.60 Å
Er ×2 at 0.2295 0.0000 0.7641; neighbours 1 C at 2.42 Å, 5 Si at 2.89–3.60 Å, 10 Er at 3.40–3.90 Å
Er ×2 at 0.2538 0.5000 0.2549; neighbours 5 Si at 2.86–3.43 Å, 10 Er at 3.51–3.75 Å
Er ×4 at 0.2525 0.3782 0.6214; neighbours 5 Si at 2.86–3.39 Å, 10 Er at 3.50–3.75 Å
Er ×4 at 0.2297 0.8815 0.1191; neighbours 1 C at 2.43 Å, 5 Si at 2.89–3.54 Å, 10 Er at 3.40–3.91 Å
Si ×2 at 0.2364 0.0000 0.4004; neighbours 9 Er at 2.89–3.60 Å
Si ×2 at 0.2585 0.5000 0.8951; neighbours 9 Er at 2.86–3.43 Å
Si ×4 at 0.2460 0.1999 0.8002; neighbours 9 Er at 2.89–3.54 Å
Si ×4 at 0.2520 0.6973 0.3025; neighbours 9 Er at 2.86–3.39 Å
C ×1 at 0.0000 0.0000 0.0000; neighbours 6 Er at 2.42 Å
Volume 742.7 Å³ per formula unit, formation energy -2473 kJ/mol

### Li2Fe3VO8
Space group P1 (No. 1), 14 atoms in the conventional cell
Cell: a = 5.863 Å, b = 5.886 Å, c = 5.891 Å, α = 60.43 °, β = 60.22 °, γ = 60.17 °
Li ×1 at 0.1322 0.1355 0.1312; neighbours 4 O at 1.91–2.03 Å
Li ×1 at 0.8457 0.8773 0.8790; neighbours 4 O at 1.91–2.06 Å
V ×1 at 0.4493 0.5276 0.5213; neighbours 6 O at 1.73–2.15 Å
Fe ×1 at 0.5315 0.0047 0.4830; neighbours 6 O at 1.93–2.21 Å
Fe ×1 at 0.9890 0.4847 0.4903; neighbours 6 O at 1.91–2.17 Å
Fe ×1 at 0.5306 0.4808 0.0035; neighbours 6 O at 1.93–2.20 Å
O ×1 at 0.2747 0.2614 0.2619; neighbours 1 Li at 1.91 Å, 3 Fe at 1.91–2.00 Å
O ×1 at 0.2768 0.2731 0.7119; neighbours 1 V at 1.80 Å, 1 Li at 2.03 Å, 2 Fe at 2.07–2.14 Å
O ×1 at 0.7285 0.2670 0.2657; neighbours 2 Fe at 1.93 Å, 1 Li at 1.94 Å, 1 V at 2.15 Å
O ×1 at 0.2757 0.7143 0.2723; neighbours 1 V at 1.78 Å, 1 Li at 2.03 Å, 2 Fe at 2.09–2.17 Å
O ×1 at 0.7247 0.2842 0.7301; neighbours 2 Fe at 1.95–1.98 Å, 1 Li at 1.97 Å, 1 V at 2.03 Å
O ×1 at 0.2760 0.7308 0.7308; neighbours 1 V at 1.73 Å, 1 Li at 2.06 Å, 2 Fe at 2.20 Å
O ×1 at 0.7242 0.7279 0.2870; neighbours 2 Fe at 1.96–2.00 Å, 1 Li at 1.97 Å, 1 V at 1.99 Å
O ×1 at 0.7410 0.7307 0.7321; neighbours 1 Li at 1.91 Å, 3 Fe at 1.94–2.03 Å
Volume 144.6 Å³ per formula unit, formation energy -2673 kJ/mol

### Ba3ScCO3F7
Space group Cmcm (No. 63), 60 atoms in the conventional cell
Cell: a = 11.477 Å, b = 13.344 Å, c = 5.906 Å
Ba ×8 at 0.7238 0.1203 0.2500; neighbours 7 F at 2.56–3.17 Å, 4 O at 2.69–3.33 Å
Ba ×4 at 0.5000 0.5944 0.7500; neighbours 11 F at 2.67–2.97 Å
Sc ×4 at 0.5000 0.7696 0.2500; neighbours 5 F at 2.05–2.07 Å, 2 O at 2.22 Å
C ×4 at 0.5000 0.9653 0.2500; neighbours 3 O at 1.26–1.30 Å
O ×4 at 0.5000 0.0598 0.2500; neighbours 1 C at 1.26 Å, 2 Ba at 2.69 Å
O ×8 at 0.5959 0.0863 0.7500; neighbours 1 C at 1.30 Å, 1 Sc at 2.22 Å, 3 Ba at 3.12–3.33 Å
F ×8 at 0.1599 0.0000 0.0000; neighbours 4 Ba at 2.56–2.67 Å
F ×4 at 0.5000 0.6144 0.2500; neighbours 1 Sc at 2.07 Å, 5 Ba at 2.79–3.17 Å
F ×16 at 0.3789 0.7380 0.0040; neighbours 1 Sc at 2.05 Å, 3 Ba at 2.69–2.80 Å
Volume 226.1 Å³ per formula unit, formation energy -5351 kJ/mol

* * *

Crystal structure (±0.03 eV/atom)

### RbK2GaI6
Space group Fm-3m (No. 225), 40 atoms in the conventional cell
Cell: a = 12.161 Å
K ×8 at 0.2500 0.7500 0.2500; neighbours 12 I at 4.31 Å
Rb ×4 at 0.0000 0.5000 0.0000; neighbours 6 I at 3.33 Å
Ga ×4 at 0.0000 0.5000 0.5000; neighbours 6 I at 2.75 Å
I ×24 at 0.2259 0.0000 0.0000; neighbours 1 Ga at 2.75 Å, 1 Rb at 3.33 Å, 4 K at 4.31 Å
Volume 449.7 Å³ per formula unit, formation energy −1.074 eV/atom